Relaxed crystal structure (computed, ±0.05 eV/atom)

### FeH44C12N10O16
Space group P-1 (No. 2), 83 atoms in the conventional cell
Cell: a = 8.857 Å, b = 9.238 Å, c = 9.677 Å, α = 88.87 °, β = 76.03 °, γ = 61.84 °
Fe ×1 at 0.0000 0.0000 0.0000; neighbours 6 O at 2.06–2.17 Å
H ×2 at 0.4268 0.5559 0.8543; neighbours 1 C at 1.09 Å
H ×2 at 0.7710 0.2337 0.8650; neighbours 1 O at 0.98 Å
H ×2 at 0.5428 0.8129 0.9937; neighbours 1 C at 1.09 Å
H ×2 at 0.1597 0.3664 0.0061; neighbours 1 C at 1.09 Å
H ×2 at 0.7145 0.9679 0.1204; neighbours 1 O at 0.99 Å
H ×2 at 0.4039 0.3268 0.3059; neighbours 1 O at 0.98 Å
H ×2 at 0.8713 0.4934 0.6884; neighbours 1 O at 0.97 Å
H ×2 at 0.1618 0.3273 0.2941; neighbours 1 O at 0.97 Å
H ×2 at 0.0376 0.1659 0.2157; neighbours 1 O at 0.97 Å
H ×2 at 0.2905 0.8421 0.3589; neighbours 1 C at 1.09 Å
H ×2 at 0.0386 0.8450 0.2406; neighbours 1 O at 0.97 Å
H ×2 at 0.5018 0.7188 0.5688; neighbours 1 O at 0.98 Å
H ×2 at 0.9161 0.6340 0.1485; neighbours 1 C at 1.09 Å
H ×2 at 0.6098 0.0494 0.8510; neighbours 1 C at 1.09 Å
H ×2 at 0.6293 0.3754 0.6442; neighbours 1 C at 1.09 Å
H ×2 at 0.3519 0.4733 0.0084; neighbours 1 C at 1.09 Å
H ×2 at 0.0780 0.6979 0.8707; neighbours 1 O at 0.99 Å
H ×2 at 0.4852 0.9517 0.3584; neighbours 1 C at 1.09 Å
H ×2 at 0.3264 0.8627 0.8035; neighbours 1 O at 0.98 Å
H ×2 at 0.2898 0.1820 0.6409; neighbours 1 C at 1.09 Å
H ×2 at 0.3315 0.5542 0.6439; neighbours 1 C at 1.09 Å
H ×2 at 0.1844 0.4740 0.6417; neighbours 1 C at 1.09 Å
C ×2 at 0.4043 0.7206 0.3187; neighbours 2 H at 1.09 Å, 2 N at 1.47 Å
C ×2 at 0.7046 0.5401 0.3186; neighbours 2 H at 1.09 Å, 2 N at 1.47 Å
C ×2 at 0.6079 0.5392 0.1083; neighbours 2 H at 1.09 Å, 2 N at 1.47 Å
C ×2 at 0.5036 0.8285 0.1104; neighbours 2 H at 1.09 Å, 2 N at 1.47 Å
C ×2 at 0.8045 0.6469 0.1105; neighbours 2 H at 1.09 Å, 2 N at 1.47 Å
C ×2 at 0.5996 0.8299 0.3200; neighbours 2 H at 1.09 Å, 2 N at 1.47 Å
N ×2 at 0.6529 0.8128 0.1626; neighbours 3 C at 1.47 Å
N ×2 at 0.4483 0.2963 0.6256; neighbours 3 C at 1.47 Å
N ×2 at 0.0707 0.1798 0.4912; neighbours 3 O at 1.24–1.27 Å
N ×2 at 0.5476 0.2973 0.8392; neighbours 3 C at 1.47 Å
N ×2 at 0.7594 0.5175 0.1610; neighbours 3 C at 1.47 Å
O ×2 at 0.8976 0.1886 0.8603; neighbours 2 H at 0.97 Å, 1 Fe at 2.17 Å
O ×2 at 0.9011 0.9273 0.4242; neighbours 1 N at 1.24 Å
O ×2 at 0.0023 0.1827 0.1269; neighbours 2 H at 0.97–0.99 Å, 1 Fe at 2.12 Å
O ×2 at 0.2555 0.9413 0.8904; neighbours 2 H at 0.98 Å, 1 Fe at 2.06 Å
O ×2 at 0.4814 0.7143 0.6729; neighbours 2 H at 0.98 Å
O ×2 at 0.2014 0.4033 0.2501; neighbours 2 H at 0.97 Å
O ×2 at 0.1505 0.1375 0.3595; neighbours 1 N at 1.27 Å
O ×2 at 0.0325 0.6710 0.4666; neighbours 1 N at 1.25 Å
Volume 673.2 Å³ per formula unit, formation energy −0.490 eV/atom